Crystal structures (computed, machine-learned potential, ±0.7 kcal/mol per atom)

### CaBi4O9
Space group P2/c (No. 13), 28 atoms in the conventional cell
Cell: a = 8.168 Å, b = 5.692 Å, c = 11.270 Å, β = 129.64 °
Ca ×2 at 0.0000 0.2419 0.7500; neighbours 8 O at 2.32–2.74 Å
Bi ×4 at 0.2023 0.7018 0.0488; neighbours 6 O at 1.99–2.27 Å
Bi ×4 at 0.3861 0.2484 0.3515; neighbours 7 O at 2.20–2.80 Å
O ×2 at 0.5000 0.5800 0.2500; neighbours 4 Bi at 2.12–2.66 Å
O ×4 at 0.8245 0.9258 0.3292; neighbours 2 Bi at 1.99–2.45 Å, 1 Ca at 2.32 Å
O ×4 at 0.7340 0.0473 0.0516; neighbours 3 Bi at 2.08–2.80 Å, 1 Ca at 2.50 Å
O ×4 at 0.7103 0.4864 0.5557; neighbours 3 Bi at 2.11–2.52 Å, 1 Ca at 2.39 Å
O ×4 at 0.1061 0.5799 0.6362; neighbours 3 Bi at 2.12–2.27 Å, 1 Ca at 2.74 Å
Volume 201.8 Å³ per formula unit, formation energy -437 kcal/mol

---

### CaBi3O7
Space group P2_1 (No. 4), 44 atoms in the conventional cell
Cell: a = 5.613 Å, b = 10.831 Å, c = 10.992 Å, β = 92.35 °
Ca ×2 at 0.8086 0.2544 0.6502; neighbours 7 O at 2.24–2.84 Å
Ca ×2 at 0.2904 0.7447 0.8469; neighbours 7 O at 2.30–2.57 Å
Bi ×2 at 0.1577 0.0061 0.1228; neighbours 5 O at 2.09–2.58 Å
Bi ×2 at 0.6778 0.9832 0.3896; neighbours 7 O at 2.16–2.84 Å
Bi ×2 at 0.2226 0.2512 0.3513; neighbours 5 O at 1.99–2.16 Å
Bi ×2 at 0.6975 0.7549 0.1354; neighbours 5 O at 2.00–2.17 Å
Bi ×2 at 0.6625 0.5220 0.3736; neighbours 7 O at 2.12–2.82 Å
Bi ×2 at 0.1732 0.4847 0.1355; neighbours 7 O at 2.08–2.59 Å
O ×2 at 0.5531 0.8822 0.7388; neighbours 3 Bi at 2.16–2.31 Å, 1 Ca at 2.44 Å
O ×2 at 0.0478 0.1297 0.7988; neighbours 3 Bi at 2.08–2.80 Å, 1 Ca at 2.47 Å
O ×2 at 0.4913 0.1362 0.3024; neighbours 2 Bi at 2.04–2.16 Å, 1 Ca at 2.40 Å
O ×2 at 0.9575 0.8725 0.2102; neighbours 3 Bi at 2.08–2.84 Å, 1 Ca at 2.36 Å
O ×2 at 0.0096 0.8859 0.7202; neighbours 3 Bi at 2.09–2.60 Å, 1 Ca at 2.57 Å
O ×2 at 0.5432 0.1092 0.8121; neighbours 3 Bi at 2.15–2.49 Å, 1 Ca at 2.84 Å
O ×2 at 0.9901 0.1299 0.2733; neighbours 3 Bi at 2.02–2.72 Å, 1 Ca at 2.37 Å
O ×2 at 0.4681 0.8602 0.2262; neighbours 3 Bi at 2.01–2.58 Å, 1 Ca at 2.40 Å
O ×2 at 0.3440 0.2849 0.0434; neighbours 2 Bi at 2.00–2.59 Å, 1 Ca at 2.38 Å
O ×2 at 0.8213 0.7499 0.4698; neighbours 3 Bi at 1.99–2.82 Å, 1 Ca at 2.51 Å
O ×2 at 0.3294 0.5806 0.4383; neighbours 2 Bi at 2.12–2.17 Å, 1 Ca at 2.24 Å
O ×2 at 0.8860 0.3987 0.0451; neighbours 2 Bi at 2.08–2.19 Å, 1 Ca at 2.30 Å
O ×2 at 0.6409 0.4096 0.5331; neighbours 2 Bi at 2.14–2.16 Å, 1 Ca at 2.30 Å
O ×2 at 0.1836 0.5690 0.9653; neighbours 2 Bi at 2.08–2.22 Å, 1 Ca at 2.40 Å
Volume 166.9 Å³ per formula unit, formation energy -348 kcal/mol

---

### Ca2Bi10O17
Space group P1 (No. 1), 29 atoms in the conventional cell
Cell: a = 7.631 Å, b = 7.769 Å, c = 9.684 Å, α = 102.78 °, β = 90.68 °, γ = 113.91 °
Ca ×1 at 0.9973 0.9842 0.0030; neighbours 8 O at 2.38–2.76 Å
Ca ×1 at 0.4913 0.0035 0.9880; neighbours 7 O at 2.27–2.95 Å
Bi ×1 at 0.1421 0.1688 0.6883; neighbours 5 O at 2.06–2.52 Å
Bi ×1 at 0.6218 0.2345 0.6740; neighbours 5 O at 2.11–2.52 Å
Bi ×1 at 0.3617 0.2667 0.3180; neighbours 4 O at 1.98–2.34 Å
Bi ×1 at 0.8549 0.2097 0.3316; neighbours 4 O at 2.00–2.32 Å
Bi ×1 at 0.0017 0.4682 0.9598; neighbours 5 O at 2.13–2.80 Å
Bi ×1 at 0.5268 0.5391 0.0017; neighbours 7 O at 2.18–2.89 Å
Bi ×1 at 0.0849 0.6918 0.6772; neighbours 5 O at 2.08–2.44 Å
Bi ×1 at 0.6200 0.6906 0.6656; neighbours 4 O at 2.09–2.23 Å
Bi ×1 at 0.4266 0.7912 0.3307; neighbours 4 O at 2.02–2.26 Å
Bi ×1 at 0.8717 0.7555 0.3146; neighbours 4 O at 2.06–2.21 Å
O ×1 at 0.1345 0.2587 0.9039; neighbours 3 Bi at 2.06–2.89 Å, 1 Ca at 2.38 Å
O ×1 at 0.6872 0.3076 0.8976; neighbours 3 Bi at 2.11–2.60 Å, 1 Ca at 2.58 Å
O ×1 at 0.5573 0.5737 0.2842; neighbours 4 Bi at 2.21–2.69 Å
O ×1 at 0.9826 0.3998 0.7334; neighbours 4 Bi at 2.13–2.52 Å
O ×1 at 0.4513 0.4040 0.7128; neighbours 4 Bi at 2.18–2.73 Å
O ×1 at 0.3347 0.1732 0.1076; neighbours 1 Bi at 1.98 Å, 2 Ca at 2.27–2.46 Å
O ×1 at 0.8066 0.1480 0.1194; neighbours 1 Bi at 2.00 Å, 2 Ca at 2.40–2.43 Å
O ×1 at 0.7644 0.5149 0.5899; neighbours 3 Bi at 2.10–2.34 Å
O ×1 at 0.0499 0.0511 0.2954; neighbours 3 Bi at 2.20–2.27 Å, 1 Ca at 2.76 Å
O ×1 at 0.1391 0.7606 0.8977; neighbours 2 Bi at 2.08–2.30 Å, 2 Ca at 2.45–2.58 Å
O ×1 at 0.6284 0.7730 0.8871; neighbours 2 Bi at 2.09–2.21 Å, 2 Ca at 2.45–2.69 Å
O ×1 at 0.3285 0.0248 0.7181; neighbours 3 Bi at 2.19–2.44 Å, 1 Ca at 2.95 Å
O ×1 at 0.4126 0.7528 0.1166; neighbours 2 Bi at 2.02–2.26 Å, 1 Ca at 2.42 Å
O ×1 at 0.8258 0.7031 0.0967; neighbours 3 Bi at 2.06–2.80 Å, 1 Ca at 2.43 Å
O ×1 at 0.9289 0.8787 0.7214; neighbours 3 Bi at 2.19–2.28 Å, 1 Ca at 2.65 Å
O ×1 at 0.7288 0.9384 0.4004; neighbours 3 Bi at 2.14–2.19 Å
O ×1 at 0.5276 0.1112 0.3488; neighbours 3 Bi at 2.13–2.32 Å
Volume 508.5 Å³ per formula unit, formation energy -963 kcal/mol

---

### CaBi2O5
Space group P2_1/c (No. 14), 32 atoms in the conventional cell
Cell: a = 5.839 Å, b = 12.037 Å, c = 8.637 Å, β = 109.29 °
Ca ×4 at 0.0406 0.9081 0.1728; neighbours 6 O at 2.27–2.45 Å
Bi ×4 at 0.6310 0.6321 0.9580; neighbours 5 O at 1.97–2.74 Å
Bi ×4 at 0.5417 0.0940 0.1523; neighbours 6 O at 2.14–2.67 Å
O ×4 at 0.3233 0.0431 0.3387; neighbours 3 Bi at 2.00–2.74 Å, 1 Ca at 2.42 Å
O ×4 at 0.7706 0.9489 0.3097; neighbours 2 Bi at 1.99–2.34 Å, 1 Ca at 2.32 Å
O ×4 at 0.6945 0.1990 0.6335; neighbours 2 Bi at 1.97–2.67 Å, 1 Ca at 2.27 Å
O ×4 at 0.2769 0.5232 0.5156; neighbours 2 Bi at 2.14–2.23 Å, 2 Ca at 2.38–2.45 Å
O ×4 at 0.2140 0.2824 0.4955; neighbours 2 Bi at 2.00–2.45 Å, 1 Ca at 2.28 Å
Volume 143.2 Å³ per formula unit, formation energy -281 kcal/mol


Crystal structure

CaBi2O4
Space group C2/m (No. 12), 14 atoms in the conventional cell
Cell: a = 11.160 Å, b = 3.503 Å, c = 6.641 Å, β = 113.37 °
Ca ×2 at 0.0000 0.5000 0.0000; neighbours 6 O at 2.32–2.38 Å
Bi ×4 at 0.2881 0.0000 0.2719; neighbours 6 O at 2.11–2.70 Å
O ×4 at 0.3146 0.0000 0.6750; neighbours 3 Bi at 2.20–2.57 Å, 1 Ca at 2.32 Å
O ×4 at 0.3674 0.5000 0.0410; neighbours 3 Bi at 2.11–2.70 Å, 2 Ca at 2.38 Å
Volume 119.2 Å³ per formula unit, formation energy -290 kcal/mol